Crystal structures (computed, from a machine-learned potential, ±0.7 kcal/mol per atom)

### AgMgFeS2
Space group R3m (No. 160), 15 atoms in the conventional cell
Cell: a = 3.514 Å, c = 25.229 Å
Mg ×3 at 0.6667 0.3333 0.4457; neighbours 3 S at 2.50 Å
Fe ×3 at 0.3333 0.6667 0.6563; neighbours 6 S at 2.38–2.61 Å
Ag ×3 at 0.3333 0.6667 0.5311; neighbours 3 S at 2.79 Å
S ×3 at 0.3333 0.6667 0.3878; neighbours 3 Mg at 2.50 Å, 3 Fe at 2.61 Å
S ×3 at 0.6667 0.3333 0.6072; neighbours 3 Fe at 2.38 Å, 3 Ag at 2.79 Å
Volume 89.9 Å³ per formula unit, formation energy -52 kcal/mol

---

### KTiI3
Space group P6_3 (No. 173), 30 atoms in the conventional cell
Cell: a = 13.654 Å, c = 6.911 Å
K ×6 at 0.6835 0.6890 0.8858; neighbours 8 I at 3.46–4.34 Å
Ti ×2 at 0.0000 0.0000 0.0762; neighbours 6 I at 2.90 Å
Ti ×2 at 0.6667 0.3333 0.2971; neighbours 6 I at 2.89 Å
Ti ×2 at 0.6667 0.3333 0.7798; neighbours 6 I at 2.89 Å
I ×6 at 0.7936 0.5224 0.0393; neighbours 2 Ti at 2.89 Å, 2 K at 3.46 Å
I ×6 at 0.6031 0.4655 0.5390; neighbours 2 Ti at 2.89 Å, 2 K at 3.55–3.59 Å
I ×6 at 0.8329 0.8257 0.3256; neighbours 2 Ti at 2.90 Å, 4 K at 3.62–4.34 Å
Volume 186.0 Å³ per formula unit, formation energy -136 kcal/mol

---

### LiDy2Br5
Space group C2/c (No. 15), 32 atoms in the conventional cell
Cell: a = 16.183 Å, b = 6.933 Å, c = 7.626 Å, β = 95.88 °
Li ×4 at 0.2500 0.7500 0.5000; neighbours 6 Br at 2.66–2.78 Å
Dy ×8 at 0.1043 0.7740 0.0708; neighbours 8 Br at 2.96–3.32 Å
Br ×8 at 0.2795 0.5714 0.1863; neighbours 2 Li at 2.66–2.78 Å, 3 Dy at 3.05–3.24 Å
Br ×4 at 0.0000 0.9304 0.7500; neighbours 4 Dy at 3.03–3.06 Å
Br ×8 at 0.0906 0.3749 0.9304; neighbours 1 Li at 2.72 Å, 3 Dy at 2.96–3.32 Å
Volume 212.8 Å³ per formula unit, formation energy -353 kcal/mol

---

### Sr2InTaO6
Space group I4/m (No. 87), 20 atoms in the conventional cell
Cell: a = 5.674 Å, c = 8.214 Å
Sr ×4 at 0.5000 0.0000 0.7500; neighbours 12 O at 2.59–3.19 Å
Ta ×2 at 0.5000 0.5000 0.0000; neighbours 6 O at 1.98 Å
In ×2 at 0.5000 0.5000 0.5000; neighbours 6 O at 2.13 Å
O ×4 at 0.0000 0.0000 0.7409; neighbours 1 Ta at 1.98 Å, 1 In at 2.13 Å, 4 Sr at 2.84 Å
O ×8 at 0.6859 0.2055 0.0000; neighbours 1 Ta at 1.98 Å, 1 In at 2.13 Å, 4 Sr at 2.59–3.19 Å
Volume 132.2 Å³ per formula unit, formation energy -699 kcal/mol